## Relaxed crystal structures (calculated, from a machine-learned potential, ±3 kJ/mol per atom)

### Cs2LiSbF6
Space group Fm-3m (No. 225), 40 atoms in the conventional cell
Cell: a = 8.781 Å
Cs ×8; neighbours 12 F at 3.10 Å
Li ×4; neighbours 6 F at 2.19 Å
Sb ×4; neighbours 6 F at 2.20 Å
F ×24; neighbours 1 Li at 2.19 Å, 1 Sb at 2.20 Å, 4 Cs at 3.10 Å
Volume 169.3 Å³ per formula unit, formation energy -2665 kJ/mol

### La20Al3Si9O52
Space group P1 (No. 1), 84 atoms in the conventional cell
Cell: a = 7.240 Å, b = 9.678 Å, c = 16.771 Å, α = 89.96 °, β = 89.74 °, γ = 89.67 °
La: neighbours 7 to 9 O at 2.30–3.38 Å
Al: neighbours 4 O at 1.73–1.76 Å
Si: neighbours 4 O at 1.62–1.65 Å
O: neighbours 0 to 1 Al at 1.73–1.76 Å, 3 to 4 La at 2.30–3.38 Å, 0 to 1 Si at 1.62–1.65 Å
Volume 1175.0 Å³ per formula unit, formation energy -29730 kJ/mol

### Na2GeO9
Space group P2_1 (No. 4), 24 atoms in the conventional cell
Cell: a = 6.173 Å, b = 5.954 Å, c = 10.141 Å, β = 102.93 °
Na ×2; neighbours 6 O at 2.20–2.94 Å
Na ×2; neighbours 7 O at 2.23–3.05 Å
Ge ×2; neighbours 4 O at 1.68–1.93 Å
O ×2; neighbours 1 Ge at 1.68 Å, 2 Na at 2.20–2.23 Å
O ×2; neighbours 1 O at 1.50 Å, 1 Ge at 1.87 Å, 1 Na at 2.44 Å
O ×2; neighbours 1 Ge at 1.68 Å, 2 Na at 2.23–2.25 Å
O ×2; neighbours 1 O at 1.32 Å, 1 Ge at 1.93 Å, 1 Na at 2.35 Å
O ×2; neighbours 2 O at 1.26–1.50 Å, 1 Na at 2.99 Å
O ×2; neighbours 1 O at 1.21 Å, 1 Na at 3.02 Å
O ×2; neighbours 1 O at 1.21 Å, 1 Na at 2.85 Å
O ×2; neighbours 1 O at 1.26 Å, 2 Na at 2.64–2.94 Å
O ×2; neighbours 1 O at 1.32 Å, 2 Na at 2.37–3.05 Å
Volume 181.6 Å³ per formula unit, formation energy -903 kJ/mol

### As8S9
Space group P2/c (No. 13), 34 atoms in the conventional cell
Cell: a = 9.781 Å, b = 9.626 Å, c = 9.097 Å, β = 102.97 °
As ×4; neighbours 2 S at 2.25 Å, 1 As at 2.52 Å
As ×4; neighbours 3 S at 2.24 Å
As ×4; neighbours 2 S at 2.24 Å, 1 As at 2.57 Å
As ×4; neighbours 2 S at 2.24 Å, 1 As at 2.57 Å
S ×4; neighbours 2 As at 2.25 Å
S ×2; neighbours 2 As at 2.25 Å
S ×4; neighbours 2 As at 2.24 Å
S ×4; neighbours 2 As at 2.24 Å
S ×2; neighbours 2 As at 2.25 Å
S ×2; neighbours 2 As at 2.25 Å
Volume 417.3 Å³ per formula unit, formation energy -277 kJ/mol


## Relaxed crystal structures (±0.05 eV per atom)

### KMg6Mn
Space group Amm2 (No. 38), 16 atoms in the conventional cell
Cell: a = 5.203 Å, b = 6.682 Å, c = 11.667 Å
K ×2 at 0.0000 0.5000 0.1669; neighbours 10 Mg at 3.31–3.42 Å, 2 Mn at 3.40 Å
Mg ×4 at 0.5000 0.7685 0.0750; neighbours 1 Mn at 3.01 Å, 7 Mg at 3.09–3.38 Å, 2 K at 3.34 Å
Mg ×2 at 0.5000 0.0000 0.3328; neighbours 10 Mg at 3.25–3.38 Å, 2 Mn at 3.35 Å
Mg ×4 at 0.0000 0.2616 0.4152; neighbours 2 Mn at 3.13 Å, 8 Mg at 3.19–3.50 Å, 2 K at 3.31–3.42 Å
Mg ×2 at 0.0000 0.0000 0.1658; neighbours 10 Mg at 3.21–3.40 Å, 2 K at 3.34 Å
Mn ×2 at 0.5000 0.5000 0.3539; neighbours 8 Mg at 3.01–3.35 Å, 2 K at 3.40 Å
Volume 202.8 Å³ per formula unit, formation energy 2.08 eV per formula unit

---

### Na2In2Ta6Si7S5O48
Space group P1 (No. 1), 210 atoms in the conventional cell
Cell: a = 8.746 Å, b = 15.113 Å, c = 22.602 Å, α = 90.04 °, β = 90.08 °, γ = 90.07 °
Na: neighbours 5 to 6 O at 2.25–3.04 Å
Ta: neighbours 6 O at 1.83–2.22 Å
In: neighbours 6 O at 1.96–2.39 Å
Si: neighbours 4 O at 1.56–1.67 Å
S: neighbours 4 O at 1.44–1.51 Å
O: neighbours 0 to 1 Si at 1.56–1.67 Å, 0 to 1 In at 1.96–2.39 Å, 0 to 1 Na at 2.25–3.04 Å, 0 to 1 Ta at 1.83–2.22 Å, 0 to 1 S at 1.44–1.51 Å
Volume 995.8 Å³ per formula unit, formation energy -176.06 eV per formula unit